Relaxed crystal structures (computed, from a machine-learned potential, ±0.05 eV/atom)

### LiSrMg14
Space group Amm2 (No. 38), 32 atoms in the conventional cell
Cell: a = 10.496 Å, b = 6.400 Å, c = 11.572 Å
Sr ×2 at 0.5000 0.0000 0.6794; neighbours 2 Li at 3.21 Å, 10 Mg at 3.29–3.39 Å
Li ×2 at 0.5000 0.5000 0.6610; neighbours 8 Mg at 3.11–3.30 Å, 2 Sr at 3.21 Å
Mg ×2 at 0.0000 0.5000 0.6679; neighbours 12 Mg at 3.15–3.35 Å
Mg ×2 at 0.0000 0.0000 0.6670; neighbours 12 Mg at 3.16–3.31 Å
Mg ×4 at 0.5000 0.7453 0.4291; neighbours 1 Li at 3.11 Å, 8 Mg at 3.14–3.36 Å, 2 Sr at 3.29–3.32 Å
Mg ×4 at 0.0000 0.7551 0.4153; neighbours 12 Mg at 3.11–3.35 Å
Mg ×8 at 0.2394 0.7477 0.5779; neighbours 10 Mg at 3.14–3.39 Å, 1 Li at 3.30 Å, 1 Sr at 3.39 Å
Mg ×4 at 0.2623 0.0000 0.3258; neighbours 1 Li at 3.14 Å, 11 Mg at 3.21–3.34 Å
Mg ×4 at 0.2364 0.5000 0.3358; neighbours 11 Mg at 3.11–3.39 Å, 1 Sr at 3.31 Å
Volume 388.7 Å³ per formula unit, formation energy 0.037 eV/atom

### CoPbO3
Space group P2_1/m (No. 11), 40 atoms in the conventional cell
Cell: a = 5.380 Å, b = 7.451 Å, c = 10.826 Å, β = 90.82 °
Co ×2 at 0.5000 0.5000 0.0000; neighbours 6 O at 1.93–1.99 Å
Co ×2 at 0.5000 0.0000 0.5000; neighbours 6 O at 1.94–2.26 Å
Co ×4 at 0.0084 0.9992 0.2330; neighbours 6 O at 1.90–1.96 Å
Pb ×2 at 0.4595 0.7500 0.2594; neighbours 8 O at 2.17–2.82 Å
Pb ×2 at 0.5528 0.2500 0.2535; neighbours 8 O at 2.16–2.72 Å
Pb ×2 at 0.9412 0.7500 0.9895; neighbours 9 O at 2.17–2.95 Å
Pb ×2 at 0.9854 0.7500 0.4896; neighbours 9 O at 2.35–2.98 Å
O ×4 at 0.6978 0.5678 0.8602; neighbours 2 Co at 1.93–1.96 Å, 3 Pb at 2.27–2.82 Å
O ×4 at 0.7169 0.5461 0.3253; neighbours 2 Co at 1.90–2.26 Å, 3 Pb at 2.17–2.74 Å
O ×4 at 0.8082 0.4489 0.0872; neighbours 2 Co at 1.93 Å, 3 Pb at 2.18–2.72 Å
O ×2 at 0.4887 0.7500 0.5483; neighbours 2 Co at 1.94 Å, 3 Pb at 2.16–2.77 Å
O ×2 at 0.4544 0.2500 0.9398; neighbours 2 Co at 1.99 Å, 2 Pb at 2.21–2.27 Å
O ×4 at 0.2250 0.5556 0.3679; neighbours 2 Co at 1.90–2.08 Å, 3 Pb at 2.26–2.98 Å
O ×2 at 0.9392 0.2500 0.8184; neighbours 2 Co at 1.96 Å, 2 Pb at 2.17–2.29 Å
O ×2 at 0.0414 0.7500 0.7225; neighbours 2 Co at 1.95 Å, 3 Pb at 2.19–2.95 Å
Volume 54.2 Å³ per formula unit, formation energy -1.069 eV/atom

### Y2V3Si3O12
Space group P1 (No. 1), 80 atoms in the conventional cell
Cell: a = 10.239 Å, b = 10.513 Å, c = 10.565 Å, α = 108.81 °, β = 107.83 °, γ = 107.79 °
Y: neighbours 6 to 7 O at 2.15–3.17 Å
V: neighbours 5 to 7 O at 2.06–2.69 Å
Si: neighbours 4 O at 1.60–1.69 Å
O: neighbours 1 Si at 1.60–1.69 Å, 1 to 2 V at 2.06–2.69 Å, 1 to 2 Y at 2.15–3.17 Å
Volume 229.0 Å³ per formula unit, formation energy -2.966 eV/atom

### CrFeO3
Space group P1 (No. 1), 80 atoms in the conventional cell
Cell: a = 8.689 Å, b = 10.110 Å, c = 10.273 Å, α = 81.51 °, β = 79.34 °, γ = 83.70 °
Cr: neighbours 5 to 6 O at 1.83–2.22 Å, 0 to 1 Cr at 2.59 Å
Fe: neighbours 4 to 6 O at 1.82–2.40 Å
O: neighbours 0 to 4 Fe at 1.82–2.40 Å, 0 to 3 Cr at 1.83–2.22 Å
Volume 54.6 Å³ per formula unit, formation energy -1.760 eV/atom

### Ba4Sr2Co4Gd2O15
Space group Cc (No. 9), 108 atoms in the conventional cell
Cell: a = 11.546 Å, b = 19.861 Å, c = 6.754 Å, β = 90.32 °
Ba ×4 at 0.0013 0.1772 0.6677; neighbours 10 O at 2.70–3.26 Å
Ba ×4 at 0.2363 0.4137 0.6727; neighbours 10 O at 2.70–3.22 Å
Ba ×4 at 0.7613 0.4127 0.6629; neighbours 10 O at 2.70–3.12 Å
Ba ×4 at 0.0004 0.3347 0.9778; neighbours 12 O at 2.64–3.18 Å
Sr ×4 at 0.5007 0.4995 0.5076; neighbours 6 O at 2.44–2.57 Å
Sr ×4 at 0.7865 0.2632 0.3300; neighbours 8 O at 2.41–2.70 Å
Gd ×4 at 0.9986 0.4765 0.3309; neighbours 8 O at 2.30–2.54 Å
Gd ×4 at 0.2115 0.2621 0.3264; neighbours 8 O at 2.32–2.52 Å
Co ×4 at 0.9930 0.1755 0.1638; neighbours 4 O at 1.79–1.94 Å
Co ×4 at 0.2386 0.4128 0.1690; neighbours 4 O at 1.79–1.93 Å
Co ×4 at 0.7608 0.4105 0.1569; neighbours 4 O at 1.80–1.93 Å
Co ×4 at 0.9997 0.3346 0.5082; neighbours 6 O at 1.90–2.01 Å
O ×4 at 0.8669 0.8049 0.5133; neighbours 1 Co at 1.81 Å, 1 Gd at 2.35 Å, 1 Sr at 2.70 Å, 3 Ba at 2.83–3.18 Å
O ×4 at 0.8679 0.5316 0.5280; neighbours 1 Co at 1.90 Å, 2 Gd at 2.30–2.54 Å, 3 Ba at 2.82–3.08 Å
O ×4 at 0.2700 0.6649 0.5446; neighbours 1 Co at 1.80 Å, 1 Sr at 2.44 Å, 1 Gd at 2.49 Å, 3 Ba at 2.80–3.14 Å
O ×4 at 0.7306 0.6646 0.5130; neighbours 1 Co at 1.81 Å, 1 Gd at 2.32 Å, 1 Sr at 2.65 Å, 3 Ba at 2.84–3.12 Å
O ×4 at 0.1338 0.8008 0.5454; neighbours 1 Co at 1.88 Å, 1 Sr at 2.41 Å, 1 Gd at 2.44 Å, 3 Ba at 2.78–3.13 Å
O ×4 at 0.1303 0.5311 0.5347; neighbours 1 Co at 1.90 Å, 2 Gd at 2.32–2.52 Å, 3 Ba at 2.79–3.08 Å
O ×4 at 0.0070 0.2536 0.3350; neighbours 2 Co at 1.94–1.99 Å, 1 Gd at 2.37 Å, 1 Sr at 2.55 Å, 2 Ba at 2.71–2.90 Å
O ×4 at 0.1215 0.3765 0.3410; neighbours 2 Co at 1.93–1.99 Å, 2 Gd at 2.44–2.50 Å, 2 Ba at 2.70–2.94 Å
O ×4 at 0.8808 0.3798 0.3348; neighbours 2 Co at 1.93–2.01 Å, 1 Gd at 2.35 Å, 1 Sr at 2.56 Å, 2 Ba at 2.70–2.93 Å
O ×4 at 0.0003 0.4169 0.6612; neighbours 1 Co at 1.93 Å, 2 Gd at 2.41–2.53 Å, 3 Ba at 2.69–2.76 Å
O ×4 at 0.8800 0.2933 0.6679; neighbours 1 Co at 1.94 Å, 1 Gd at 2.48 Å, 1 Sr at 2.59 Å, 3 Ba at 2.64–2.74 Å
O ×4 at 0.1221 0.2935 0.6525; neighbours 1 Co at 1.90 Å, 1 Sr at 2.51 Å, 1 Gd at 2.52 Å, 3 Ba at 2.70–2.74 Å
O ×4 at 0.0008 0.9067 0.7728; neighbours 1 Co at 1.79 Å, 2 Sr at 2.45–2.57 Å, 3 Ba at 3.10–3.15 Å
O ×4 at 0.6413 0.5455 0.7664; neighbours 1 Co at 1.80 Å, 2 Sr at 2.47–2.55 Å, 3 Ba at 3.06–3.14 Å
O ×4 at 0.3579 0.5397 0.7668; neighbours 1 Co at 1.79 Å, 2 Sr at 2.44–2.54 Å, 3 Ba at 2.94–3.26 Å
Volume 387.2 Å³ per formula unit, formation energy -2.585 eV/atom

### Li5Cr2O8
Space group P1 (No. 1), 15 atoms in the conventional cell
Cell: a = 4.977 Å, b = 5.253 Å, c = 7.790 Å, α = 82.58 °, β = 71.51 °, γ = 66.89 °
Li ×1 at 0.7602 0.7308 0.8277; neighbours 4 O at 1.92–2.10 Å
Li ×1 at 0.0189 0.2422 0.5084; neighbours 4 O at 1.85–2.04 Å
Li ×1 at 0.0003 0.7657 0.4635; neighbours 4 O at 1.92–2.08 Å
Li ×1 at 0.4188 0.1686 0.1424; neighbours 4 O at 1.82–2.00 Å
Li ×1 at 0.1693 0.7905 0.0383; neighbours 4 O at 1.86–2.13 Å
Cr ×1 at 0.6000 0.6758 0.2469; neighbours 4 O at 1.66–1.75 Å
Cr ×1 at 0.3901 0.3115 0.7620; neighbours 4 O at 1.64–1.67 Å
O ×1 at 0.2408 0.1641 0.9457; neighbours 1 Cr at 1.64 Å, 2 Li at 2.00–2.13 Å
O ×1 at 0.4681 0.5592 0.8173; neighbours 1 Cr at 1.64 Å, 2 Li at 2.01–2.04 Å
O ×1 at 0.7090 0.0677 0.6462; neighbours 1 Cr at 1.66 Å, 3 Li at 2.03–2.10 Å
O ×1 at 0.1332 0.4542 0.6477; neighbours 1 Cr at 1.67 Å, 3 Li at 1.99–2.08 Å
O ×1 at 0.8246 0.5561 0.3815; neighbours 1 Cr at 1.66 Å, 2 Li at 1.89–1.92 Å
O ×1 at 0.2756 0.9562 0.3473; neighbours 1 Cr at 1.74 Å, 3 Li at 1.85–1.94 Å
O ×1 at 0.4516 0.4895 0.1779; neighbours 1 Cr at 1.66 Å, 2 Li at 1.82–2.11 Å
O ×1 at 0.7747 0.8267 0.0534; neighbours 1 Cr at 1.75 Å, 3 Li at 1.86–1.97 Å
Volume 177.6 Å³ per formula unit, formation energy -2.053 eV/atom